Polymorphs of BaMg6CoO8 (computed, machine-learned potential, ±7 meV/atom)

1) Pm, 189.2 Å³ per formula unit, relative energy 22 meV/atom; a = 4.155 Å, b = 4.156 Å, c = 10.956 Å, β = 90.6 °
   Ba: 5 O at 2.47–2.92 Å
   Mg: 5 to 6 O at 2.00–2.29 Å
   Co: 6 O at 1.99–2.40 Å
   O: 0 to 2 Co at 1.99–2.40 Å, 3 to 6 Mg at 2.00–2.29 Å, 0 to 2 Ba at 2.47–2.92 Å

2) Pm, 186.8 Å³ per formula unit, relative energy 0 meV/atom; a = 4.123 Å, b = 4.123 Å, c = 10.987 Å, β = 90.7 °
   Ba: 5 O at 2.48–2.90 Å
   Mg: 5 to 6 O at 1.97–2.40 Å
   Co: 5 O at 2.07–2.09 Å
   O: 1 to 6 Mg at 1.97–2.40 Å, 0 to 2 Co at 2.07–2.09 Å, 0 to 2 Ba at 2.48–2.90 Å

---

Polymorphs of BaMg6Cr (±1.2 kcal/mol)

A) Pm, 217.9 Å³ per formula unit, relative energy 0.1 kcal/mol
   Ba: 1 to 2 Cr at 3.33–3.38 Å, 14 to 15 Mg at 3.46–4.26 Å, 2 Ba at 4.86 Å
   Mg: 5 to 10 Mg at 2.91–3.47 Å, 0 to 2 Cr at 2.73–3.46 Å, 1 to 4 Ba at 3.46–4.26 Å
   Cr: 9 Mg at 2.73–3.46 Å, 1 to 2 Ba at 3.33–3.38 Å
B) Pm, 215.4 Å³ per formula unit, relative energy 0.0 kcal/mol
   Ba: 14 Mg at 3.51–4.35 Å, 2 Cr at 3.61 Å, 2 Ba at 4.99 Å
   Mg: 0 to 2 Cr at 2.81–3.05 Å, 5 to 9 Mg at 3.02–3.47 Å, 2 to 4 Ba at 3.51–4.35 Å
   Cr: 8 Mg at 2.81–3.05 Å, 2 Ba at 3.61 Å

---

Polymorphs of BaMg6FeO8 (±2 kcal/mol)

a) Cm, 190.5 Å³ per formula unit, energy above the lowest 12.7 kcal/mol; a = 5.892 Å, b = 5.892 Å, c = 10.974 Å, β = 90.3 °
   Ba: 5 O at 2.47–2.92 Å
   Mg: 5 to 6 O at 2.00–2.31 Å
   Fe: 6 O at 1.99–2.43 Å
   O: 3 to 6 Mg at 2.00–2.31 Å, 0 to 2 Fe at 1.99–2.43 Å, 0 to 2 Ba at 2.47–2.92 Å
b) P1, 188.1 Å³ per formula unit, energy above the lowest 0.0 kcal/mol; a = 4.117 Å, b = 4.118 Å, c = 11.105 Å, α = 91.8 °, β = 91.6 °, γ = 90.1 °
   Ba: 5 O at 2.49–2.92 Å
   Mg: 5 to 6 O at 1.97–2.43 Å
   Fe: 5 O at 2.00–2.17 Å
   O: 1 to 6 Mg at 1.97–2.43 Å, 0 to 2 Fe at 2.00–2.17 Å, 0 to 2 Ba at 2.49–2.92 Å